Solid-state reactions, energies at 0 K (calculated)

2 KF + BaTe -> K2Te + BaF2   -15 ± 17 kJ/mol
3 AgCl + NdBr3 -> 3 AgBr + NdCl3   -95 ± 7 kJ/mol
MgSe + CaO -> MgO + CaSe   -121 ± 12 kJ/mol
2 K2S + ZrCl4 -> 4 KCl + ZrS2   -538 ± 20 kJ/mol
3 ZnS + 2 LuF3 -> 3 ZnF2 + Lu2S3   527 ± 30 kJ/mol
3 Cs2S + 2 ScCl3 -> 6 CsCl + Sc2S3   -747 ± 40 kJ/mol


Ga2Se3 + 2 GdN -> 2 GaN + Gd2Se3
Formation energies (kJ/mol): Ga2Se3 -358.1; GdN -337.3; GaN -131.9; Gd2Se3 -1044.3.
ΔE = 2×(-131.9) + 1×(-1044.3) − 1×(-358.1) − 2×(-337.3) ≈ -275 ± 30 kJ/mol

2 YBr3 + Nd2S3 -> Y2S3 + 2 NdBr3
Formation energies (kJ/mol): YBr3 -834; Nd2S3 -1168; Y2S3 -1175; NdBr3 -842.
ΔE = 1×(-1175) + 2×(-842) − 2×(-834) − 1×(-1168) = -23 ± 30 kJ/mol

3 K2S + 2 LaCl3 -> 6 KCl + La2S3
Formation energies (kJ/mol): K2S -362.9; LaCl3 -1075.6; KCl -436.9; La2S3 -1201.4.
ΔE = 6×(-436.9) + 1×(-1201.4) − 3×(-362.9) − 2×(-1075.6) ≈ -583 ± 40 kJ/mol

BeBr2 + CdCl2 -> BeCl2 + CdBr2
Formation energies (kJ/mol): BeBr2 -354.2623; CdCl2 -394.3317; BeCl2 -500.8312; CdBr2 -305.2545.
ΔE = 1×(-500.8312) + 1×(-305.2545) − 1×(-354.2623) − 1×(-394.3317) ≈ -57 ± 4 kJ/mol

3 SrS + Cd3N2 -> Sr3N2 + 3 CdS
Formation energies (kJ/mol): SrS -480; Cd3N2 228; Sr3N2 -286; CdS -155.
ΔE = 1×(-286) + 3×(-155) − 3×(-480) − 1×(228) = 461 ± 40 kJ/mol

3 Na2S + Lu2Se3 -> 3 Na2Se + Lu2S3
Formation energies (kJ/mol): Na2S -371.7; Lu2Se3 -1022.5; Na2Se -367.1; Lu2S3 -1127.9.
ΔE = 3×(-367.1) + 1×(-1127.9) − 3×(-371.7) − 1×(-1022.5) ≈ -92 ± 40 kJ/mol

2 LiI + CaF2 -> 2 LiF + CaI2
Formation energies (kJ/mol): LiI -272; CaF2 -1233; LiF -620; CaI2 -537.
ΔE = 2×(-620) + 1×(-537) − 2×(-272) − 1×(-1233) = 0 ± 5 kJ/mol

3 CdO + 2 LuN -> Cd3N2 + Lu2O3
Formation energies (kJ/mol): CdO -256.8; LuN -386.6; Cd3N2 228.5; Lu2O3 -1917.4.
ΔE = 1×(228.5) + 1×(-1917.4) − 3×(-256.8) − 2×(-386.6) ≈ -145 ± 30 kJ/mol


6 KBr + Ga2S3 -> 3 K2S + 2 GaBr3   216 ± 9 kcal/mol
2 AgBr + BaTe -> Ag2Te + BaBr2   -45 ± 4 kcal/mol


2 Li2Se + HfF4 ⟶ 4 LiF + HfSe2
Formation energies (kJ/mol): Li2Se -420.7; HfF4 -1941.1; LiF -619.8; HfSe2 -444.5.
ΔE = 4×(-619.8) + 1×(-444.5) − 2×(-420.7) − 1×(-1941.1) ≈ -141 ± 30 kJ/mol

3 LiF + YI3 ⟶ 3 LiI + YF3
Formation energies (kJ/mol): LiF -619.8; YI3 -631.4; LiI -272.1; YF3 -1734.3.
ΔE = 3×(-272.1) + 1×(-1734.3) − 3×(-619.8) − 1×(-631.4) ≈ -60 ± 7 kJ/mol

Li2Te + BaO ⟶ Li2O + BaTe
Formation energies (kJ/mol): Li2Te -348; BaO -553; Li2O -601; BaTe -406.
ΔE = 1×(-601) + 1×(-406) − 1×(-348) − 1×(-553) = -106 ± 14 kJ/mol

RbBr + AgF ⟶ RbF + AgBr
Formation energies (kJ/mol): RbBr -389; AgF -204; RbF -558; AgBr -94.
ΔE = 1×(-558) + 1×(-94) − 1×(-389) − 1×(-204) = -59 ± 3 kJ/mol

3 BeO + Sr3N2 ⟶ Be3N2 + 3 SrO
Formation energies (kJ/mol): BeO -610.8; Sr3N2 -286.0; Be3N2 -601.0; SrO -593.2.
ΔE = 1×(-601.0) + 3×(-593.2) − 3×(-610.8) − 1×(-286.0) ≈ -262 ± 40 kJ/mol

La2Te3 + 2 LuBr3 ⟶ 2 LaBr3 + Lu2Te3
Formation energies (kJ/mol): La2Te3 -882.21; LuBr3 -768.22; LaBr3 -884.98; Lu2Te3 -761.08.
ΔE = 2×(-884.98) + 1×(-761.08) − 1×(-882.21) − 2×(-768.22) ≈ -112 ± 40 kJ/mol

2 Ag3N + 3 SrI2 ⟶ 6 AgI + Sr3N2
Formation energies (kJ/mol): Ag3N 318.7; SrI2 -567.8; AgI -62.3; Sr3N2 -286.0.
ΔE = 6×(-62.3) + 1×(-286.0) − 2×(318.7) − 3×(-567.8) ≈ 406 ± 60 kJ/mol

2 KCl + BaI2 ⟶ 2 KI + BaCl2
Formation energies (kJ/mol): KCl -437; BaI2 -610; KI -329; BaCl2 -865.
ΔE = 2×(-329) + 1×(-865) − 2×(-437) − 1×(-610) = -39 ± 5 kJ/mol

Sc2O3 + 2 LuI3 ⟶ 2 ScI3 + Lu2O3
Formation energies (kJ/mol): Sc2O3 -1922.5; LuI3 -557.7; ScI3 -501.3; Lu2O3 -1917.4.
ΔE = 2×(-501.3) + 1×(-1917.4) − 1×(-1922.5) − 2×(-557.7) ≈ 118 ± 20 kJ/mol

3 CaI2 + 2 LuBr3 ⟶ 3 CaBr2 + 2 LuI3
Formation energies (kJ/mol): CaI2 -537.29; LuBr3 -768.22; CaBr2 -671.83; LuI3 -557.68.
ΔE = 3×(-671.83) + 2×(-557.68) − 3×(-537.29) − 2×(-768.22) ≈ 17 ± 12 kJ/mol


Zn3N2 + La2Se3 -> 3 ZnSe + 2 LaN
Formation energies (kcal/mol): Zn3N2 -6; La2Se3 -266; ZnSe -43; LaN -65.
ΔE = 3×(-43) + 2×(-65) − 1×(-6) − 1×(-266) = 13 ± 8 kcal/mol

2 CsBr + CdSe -> Cs2Se + CdBr2
Formation energies (kcal/mol): CsBr -95.62; CdSe -34.74; Cs2Se -89.37; CdBr2 -72.96.
ΔE = 1×(-89.37) + 1×(-72.96) − 2×(-95.62) − 1×(-34.74) ≈ 64 ± 4 kcal/mol

Na2S + CdTe -> Na2Te + CdS
Formation energies (kcal/mol): Na2S -89; CdTe -25; Na2Te -77; CdS -37.
ΔE = 1×(-77) + 1×(-37) − 1×(-89) − 1×(-25) = 0 ± 3 kcal/mol

3 Na2S + 2 GaBr3 -> 6 NaBr + Ga2S3
Formation energies (kcal/mol): Na2S -88.83; GaBr3 -89.24; NaBr -84.87; Ga2S3 -100.01.
ΔE = 6×(-84.87) + 1×(-100.01) − 3×(-88.83) − 2×(-89.24) ≈ -164 ± 9 kcal/mol

6 LiF + Ga2Te3 -> 3 Li2Te + 2 GaF3
Formation energies (kcal/mol): LiF -148; Ga2Te3 -47; Li2Te -83; GaF3 -271.
ΔE = 3×(-83) + 2×(-271) − 6×(-148) − 1×(-47) = 144 ± 12 kcal/mol

3 Cs2O + Lu2Te3 -> 3 Cs2Te + Lu2O3
Formation energies (kcal/mol): Cs2O -81.1; Lu2Te3 -181.9; Cs2Te -84.7; Lu2O3 -458.3.
ΔE = 3×(-84.7) + 1×(-458.3) − 3×(-81.1) − 1×(-181.9) ≈ -287 ± 10 kcal/mol

BaS + ZnTe -> BaTe + ZnS
Formation energies (kcal/mol): BaS -113; ZnTe -28; BaTe -97; ZnS -48.
ΔE = 1×(-97) + 1×(-48) − 1×(-113) − 1×(-28) = -4 ± 3 kcal/mol

3 Li2S + 2 NdF3 -> 6 LiF + Nd2S3
Formation energies (kcal/mol): Li2S -106.9; NdF3 -406.1; LiF -148.1; Nd2S3 -279.2.
ΔE = 6×(-148.1) + 1×(-279.2) − 3×(-106.9) − 2×(-406.1) ≈ -35 ± 9 kcal/mol


2 BeSe + HfI4 -> 2 BeI2 + HfSe2
Formation energies (eV): BeSe -2.1063; HfI4 -5.1434; BeI2 -2.1769; HfSe2 -4.6071.
ΔE = 2×(-2.1769) + 1×(-4.6071) − 2×(-2.1063) − 1×(-5.1434) ≈ 0.40 ± 0.3 eV

3 SrO + 2 YBr3 -> 3 SrBr2 + Y2O3
Formation energies (eV): SrO -6.15; YBr3 -8.64; SrBr2 -7.36; Y2O3 -19.94.
ΔE = 3×(-7.36) + 1×(-19.94) − 3×(-6.15) − 2×(-8.64) = -6.29 ± 0.2 eV

2 AlCl3 + La2O3 -> Al2O3 + 2 LaCl3
Formation energies (eV): AlCl3 -7.37; La2O3 -18.57; Al2O3 -17.46; LaCl3 -11.15.
ΔE = 1×(-17.46) + 2×(-11.15) − 2×(-7.37) − 1×(-18.57) = -6.45 ± 0.2 eV

2 Na3N + La2Se3 -> 3 Na2Se + 2 LaN
Formation energies (eV): Na3N 0.818; La2Se3 -11.515; Na2Se -3.805; LaN -2.821.
ΔE = 3×(-3.805) + 2×(-2.821) − 2×(0.818) − 1×(-11.515) ≈ -7.18 ± 0.4 eV

4 LiF + HfTe2 -> 2 Li2Te + HfF4
Formation energies (eV): LiF -6.424; HfTe2 -2.971; Li2Te -3.604; HfF4 -20.118.
ΔE = 2×(-3.604) + 1×(-20.118) − 4×(-6.424) − 1×(-2.971) ≈ 1.34 ± 0.3 eV

4 GaBr3 + 3 HfSe2 -> 2 Ga2Se3 + 3 HfBr4
Formation energies (eV): GaBr3 -3.870; HfSe2 -4.607; Ga2Se3 -3.712; HfBr4 -7.345.
ΔE = 2×(-3.712) + 3×(-7.345) − 4×(-3.870) − 3×(-4.607) ≈ -0.16 ± 0.8 eV